# Crystal structure (calculated, ±0.7 kcal/mol per atom)

### CaMgC2O6
Space group P1 (No. 1), 30 atoms in the conventional cell
Cell: a = 4.807 Å, b = 7.700 Å, c = 8.975 Å, α = 82.00 °, β = 75.00 °, γ = 89.90 °
Ca ×1 at 0.6567 0.1506 0.6585; neighbours 8 O at 2.25–3.02 Å
Ca ×1 at 0.3356 0.8511 0.3327; neighbours 8 O at 2.32–3.15 Å
Ca ×1 at 0.6427 0.6445 0.6767; neighbours 7 O at 2.24–3.05 Å
Mg ×1 at 0.9944 0.4857 0.0085; neighbours 6 O at 2.07–2.34 Å
Mg ×1 at 0.3509 0.3490 0.3239; neighbours 6 O at 2.06–2.18 Å
Mg ×1 at 0.0006 0.0009 0.0012; neighbours 6 O at 2.02–2.29 Å
C ×1 at 0.8497 0.5786 0.3251; neighbours 3 O at 1.28 Å
C ×1 at 0.1395 0.9145 0.6750; neighbours 3 O at 1.27 Å
C ×1 at 0.4904 0.2457 0.0063; neighbours 3 O at 1.28 Å
C ×1 at 0.5159 0.7465 0.0031; neighbours 3 O at 1.28 Å
C ×1 at 0.8537 0.1079 0.3202; neighbours 3 O at 1.28 Å
C ×1 at 0.1550 0.4100 0.6703; neighbours 3 O at 1.27–1.29 Å
O ×1 at 0.4090 0.8991 0.6586; neighbours 1 C at 1.27 Å, 3 Ca at 2.26–3.11 Å
O ×1 at 0.7596 0.2451 0.0031; neighbours 1 C at 1.29 Å, 2 Mg at 2.18–2.21 Å
O ×1 at 0.1148 0.5724 0.3283; neighbours 1 C at 1.28 Å, 1 Mg at 2.06 Å, 1 Ca at 2.41 Å
O ×1 at 0.3906 0.1509 0.9237; neighbours 1 C at 1.28 Å, 1 Mg at 2.11 Å, 1 Ca at 2.39 Å
O ×1 at 0.7534 0.4893 0.2365; neighbours 1 C at 1.29 Å, 2 Mg at 2.08–2.12 Å
O ×1 at 0.0193 0.8468 0.5842; neighbours 1 C at 1.28 Å, 3 Ca at 2.29–2.96 Å
O ×1 at 0.3552 0.3530 0.5655; neighbours 1 C at 1.28 Å, 1 Mg at 2.18 Å, 2 Ca at 2.34–3.05 Å
O ×1 at 0.6900 0.6422 0.9280; neighbours 1 C at 1.29 Å, 1 Mg at 2.10 Å, 1 Ca at 2.32 Å
O ×1 at 0.9976 0.0095 0.2260; neighbours 1 C at 1.28 Å, 1 Mg at 2.02 Å, 1 Ca at 2.35 Å
O ×1 at 0.8941 0.3987 0.6662; neighbours 1 C at 1.27 Å, 2 Ca at 2.24 Å
O ×1 at 0.2489 0.7467 0.0008; neighbours 1 C at 1.29 Å, 2 Mg at 2.29–2.34 Å
O ×1 at 0.5800 0.1187 0.3396; neighbours 1 C at 1.29 Å, 1 Mg at 2.09 Å, 2 Ca at 2.39–3.02 Å
O ×1 at 0.9790 0.1872 0.4024; neighbours 1 C at 1.28 Å, 1 Mg at 2.09 Å, 2 Ca at 2.40–3.15 Å
O ×1 at 0.2200 0.4826 0.7782; neighbours 1 C at 1.29 Å, 1 Mg at 2.07 Å, 1 Ca at 2.29 Å
O ×1 at 0.6124 0.8512 0.0792; neighbours 1 C at 1.28 Å, 1 Mg at 2.10 Å, 1 Ca at 2.32 Å
O ×1 at 0.9915 0.0036 0.7760; neighbours 1 C at 1.28 Å, 1 Mg at 2.03 Å, 1 Ca at 2.35 Å
O ×1 at 0.3189 0.3428 0.0926; neighbours 1 C at 1.29 Å, 2 Mg at 2.13 Å
O ×1 at 0.6805 0.6752 0.4097; neighbours 1 C at 1.28 Å, 2 Ca at 2.32 Å
Volume 105.9 Å³ per formula unit, formation energy -556 kcal/mol

* * *

# Crystal structure (±6 kJ/mol per atom)

### AcDy3
Space group I4/mmm (No. 139), 8 atoms in the conventional cell
Cell: a = 5.125 Å, c = 10.132 Å
Ac ×2 at 0.5000 0.5000 0.5000; neighbours 14 Dy at 3.60–5.07 Å, 4 Ac at 5.12 Å
Dy ×4 at 0.0000 0.5000 0.2500; neighbours 8 Dy at 3.60–3.62 Å, 4 Ac at 3.60 Å
Dy ×2 at 0.5000 0.5000 0.0000; neighbours 8 Dy at 3.60 Å, 6 Ac at 3.62–5.07 Å
Volume 133.1 Å³ per formula unit, formation energy 22 kJ/mol